MgFe8O8F8 polymorphs (calculated, ±16 kJ/mol)

1) Pm, 275.4 Å³ per formula unit, relative energy 27.4 kJ/mol
   Mg: 4 O at 1.94–2.09 Å, 2 F at 2.01 Å
   Fe: 0 to 6 O at 1.83–2.26 Å, 0 to 6 F at 1.98–2.19 Å
   O: 3 Fe at 1.83–2.26 Å, 0 to 2 Mg at 1.94–2.09 Å
   F: 1 to 3 Fe at 1.98–2.19 Å, 0 to 2 Mg at 2.01 Å
2) Pm, 279.3 Å³ per formula unit, relative energy 0.0 kJ/mol
   Mg: 4 F at 1.90–1.98 Å, 2 O at 2.16 Å
   Fe: 0 to 6 O at 1.83–2.15 Å, 0 to 6 F at 1.96–2.46 Å
   O: 3 to 4 Fe at 1.83–2.15 Å, 0 to 2 Mg at 2.16 Å
   F: 1 to 3 Fe at 1.96–2.46 Å, 0 to 2 Mg at 1.90–1.98 Å
3) Pm, 285.6 Å³ per formula unit, relative energy 122.5 kJ/mol
   Mg: 4 O at 1.89–2.04 Å
   Fe: 0 to 5 O at 1.81–2.05 Å, 0 to 6 F at 1.99–2.45 Å
   O: 2 to 3 Fe at 1.81–2.05 Å, 0 to 2 Mg at 1.89–2.04 Å
   F: 2 to 3 Fe at 1.99–2.45 Å


MgFeAs2O7 polymorphs (±7 kJ/mol)

a) C2, 129.6 Å³ per formula unit, relative energy 0.0 kJ/mol; a = 6.593 Å, b = 8.528 Å, c = 4.730 Å, β = 103.0 °
   Mg: 6 O at 2.04–2.11 Å
   Fe: 6 O at 2.08–2.35 Å
   As: 4 O at 1.66–1.72 Å
   O: 1 to 2 As at 1.66–1.72 Å, 0 to 1 Mg at 2.04–2.11 Å, 0 to 1 Fe at 2.08–2.35 Å
b) P1, 155.4 Å³ per formula unit, relative energy 135.1 kJ/mol; a = 5.332 Å, b = 5.607 Å, c = 5.748 Å, α = 77.0 °, β = 83.0 °, γ = 68.3 °
   Mg: 5 O at 1.94–2.11 Å
   Fe: 5 O at 1.95–2.19 Å
   As: 4 O at 1.65–1.78 Å
   O: 1 to 2 As at 1.65–1.78 Å, 0 to 1 Mg at 1.94–2.11 Å, 0 to 1 Fe at 1.95–2.19 Å
c) C2, 153.9 Å³ per formula unit, relative energy 194.5 kJ/mol; a = 7.295 Å, b = 8.328 Å, c = 5.277 Å, β = 106.3 °
   Mg: 6 O at 1.97–2.10 Å
   Fe: 6 O at 2.07–2.30 Å
   As: 4 O at 1.66–1.75 Å
   O: 1 to 2 As at 1.66–1.75 Å, 0 to 1 Fe at 2.07–2.30 Å, 0 to 1 Mg at 1.97–2.10 Å


MgFeAuO2 polymorphs (±0.8 kcal/mol)

A) R3m, 62.1 Å³ per formula unit, relative energy 7.3 kcal/mol; a = 2.998 Å, c = 23.928 Å
   Mg (0.333, 0.667, 0.424): 3 O at 2.04 Å
   Fe (0.333, 0.667, 0.650): 6 O at 1.92–2.28 Å
   Au (0.000, 0.000, 0.514): 1 O at 2.44 Å
   O (0.000, 0.000, 0.616): 3 Fe at 1.92 Å, 1 Au at 2.44 Å
   O (0.000, 0.000, 0.379): 3 Mg at 2.04 Å, 3 Fe at 2.28 Å

B) R3m, 67.9 Å³ per formula unit, relative energy 0.0 kcal/mol; a = 3.098 Å, c = 24.492 Å
   Mg (0.667, 0.333, 0.227): 3 O at 1.98 Å
   Fe (0.667, 0.333, 0.447): 4 O at 1.89–1.91 Å
   Au (0.333, 0.667, 0.316): 6 Au at 3.10 Å
   O (0.333, 0.667, 0.422): 3 Fe at 1.89 Å
   O (0.000, 0.000, 0.192): 1 Fe at 1.91 Å, 3 Mg at 1.98 Å


MgFeBiO5 polymorphs (±5 kJ/mol)

A) P1, 99.0 Å³ per formula unit, energy above the lowest 22.3 kJ/mol; a = 5.155 Å, b = 10.048 Å, c = 15.291 Å, α = 91.2 °, β = 90.8 °, γ = 91.1 °
   Mg: 6 O at 1.95–2.23 Å
   Fe: 5 O at 1.77–2.03 Å
   Bi: 6 to 7 O at 2.01–2.86 Å
   O: 0 to 2 Fe at 1.77–2.03 Å, 0 to 2 Bi at 2.01–2.86 Å, 0 to 2 Mg at 1.95–2.23 Å
B) P2_1/c, 105.1 Å³ per formula unit, energy above the lowest 0.0 kJ/mol; a = 5.269 Å, b = 10.259 Å, c = 8.290 Å, β = 110.3 °
   Mg: 6 O at 1.97–2.25 Å
   Fe: 5 O at 1.89–2.21 Å
   Bi: 6 O at 2.03–2.15 Å
   O: 0 to 2 Fe at 1.89–2.21 Å, 1 to 2 Bi at 2.03–2.15 Å, 1 to 2 Mg at 1.97–2.25 Å


MgFeO3 polymorphs (±3 kJ/mol)

1) R3, 48.9 Å³ per formula unit, relative energy 0.0 kJ/mol; a = 5.001 Å, c = 13.553 Å
   Mg: 6 O at 2.00–2.17 Å
   Fe: 6 O at 1.82–2.09 Å
   O: 2 Fe at 1.82–2.09 Å, 2 Mg at 2.00–2.17 Å
2) Amm2, 57.0 Å³ per formula unit, relative energy 38.1 kJ/mol; a = 3.249 Å, b = 3.676 Å, c = 9.539 Å
   Mg: 6 O at 1.99–2.22 Å
   Fe: 5 O at 1.74–1.94 Å
   O: 1 to 2 Fe at 1.74–1.94 Å, 2 Mg at 1.99–2.22 Å
3) P2_1/c, 46.4 Å³ per formula unit, relative energy 13.5 kJ/mol; a = 4.942 Å, b = 5.174 Å, c = 8.770 Å, β = 124.2 °
   Mg: 7 O at 2.03–2.58 Å
   Fe: 6 O at 1.85–2.00 Å
   O: 2 Fe at 1.85–2.00 Å, 2 to 3 Mg at 2.03–2.58 Å
4) P-1, 51.2 Å³ per formula unit, relative energy 16.3 kJ/mol; a = 5.251 Å, b = 5.678 Å, c = 6.982 Å, α = 81.3 °, β = 86.1 °, γ = 85.5 °
   Mg: 6 O at 1.99–2.37 Å
   Fe: 6 O at 1.72–2.47 Å
   O: 1 to 3 Fe at 1.72–2.47 Å, 1 to 3 Mg at 1.99–2.37 Å
5) P-1, 49.3 Å³ per formula unit, relative energy 3.3 kJ/mol; a = 4.878 Å, b = 4.975 Å, c = 5.300 Å, α = 62.6 °, β = 89.6 °, γ = 63.3 °
   Mg: 6 O at 2.01–2.17 Å
   Fe: 6 O at 1.78–2.22 Å
   O: 2 Fe at 1.78–2.22 Å, 2 Mg at 2.01–2.17 Å


MgFeP2O7 polymorphs (±7 meV/atom)

a) P1, 142.4 Å³ per formula unit, energy above the lowest 125 meV/atom; a = 5.088 Å, b = 5.589 Å, c = 5.600 Å, α = 74.4 °, β = 81.9 °, γ = 68.3 °
   Mg: 5 O at 1.93–2.12 Å
   Fe: 5 O at 1.94–2.22 Å
   P: 4 O at 1.50–1.63 Å
   O: 1 to 2 P at 1.50–1.63 Å, 0 to 1 Mg at 1.93–2.12 Å, 0 to 1 Fe at 1.94–2.22 Å
b) P2_1/c, 120.4 Å³ per formula unit, energy above the lowest 5 meV/atom; a = 6.978 Å, b = 8.391 Å, c = 8.969 Å, β = 113.4 °
   Mg: 5 O at 1.95–2.07 Å
   Fe: 6 O at 2.08–2.18 Å
   P: 4 O at 1.49–1.60 Å
   O: 1 to 2 P at 1.49–1.60 Å, 0 to 1 Mg at 1.95–2.07 Å, 0 to 2 Fe at 2.08–2.18 Å
c) P-1, 119.1 Å³ per formula unit, energy above the lowest 0 meV/atom; a = 5.460 Å, b = 6.340 Å, c = 7.301 Å, α = 82.1 °, β = 86.4 °, γ = 72.2 °
   Mg: 6 O at 2.02–2.14 Å
   Fe: 5 O at 1.98–2.19 Å
   P: 4 O at 1.50–1.59 Å
   O: 1 to 2 P at 1.50–1.59 Å, 0 to 1 Fe at 1.98–2.19 Å, 0 to 2 Mg at 2.02–2.14 Å
d) P-1, 124.1 Å³ per formula unit, energy above the lowest 33 meV/atom; a = 6.139 Å, b = 6.615 Å, c = 6.937 Å, α = 78.3 °, β = 64.7 °, γ = 80.0 °
   Mg: 5 O at 1.98–2.10 Å
   Fe: 5 O at 1.95–2.22 Å
   P: 4 O at 1.50–1.62 Å
   O: 1 to 2 P at 1.50–1.62 Å, 0 to 2 Mg at 1.98–2.10 Å, 0 to 2 Fe at 1.95–2.22 Å